Crystal structures (computed, ±0.04 eV/atom)

### NpGeO2
Space group Cc (No. 9), 32 atoms in the conventional cell
Cell: a = 9.369 Å, b = 9.192 Å, c = 7.234 Å, β = 124.06 °
Np ×4 at 0.1726 0.7011 0.2305; neighbours 6 O at 2.32–2.58 Å
Np ×4 at 0.8268 0.5540 0.2520; neighbours 6 O at 2.35–2.52 Å
Ge ×4 at 0.5831 0.7820 0.2303; neighbours 2 O at 1.85–1.90 Å
Ge ×4 at 0.9361 0.9134 0.3478; neighbours 2 O at 1.85–2.01 Å
O ×4 at 0.6502 0.4433 0.3524; neighbours 1 Ge at 2.01 Å, 3 Np at 2.38–2.45 Å
O ×4 at 0.9337 0.2955 0.3205; neighbours 1 Ge at 1.85 Å, 3 Np at 2.32–2.52 Å
O ×4 at 0.0255 0.4793 0.1383; neighbours 1 Ge at 1.90 Å, 3 Np at 2.34–2.52 Å
O ×4 at 0.8712 0.7747 0.1281; neighbours 1 Ge at 1.85 Å, 3 Np at 2.35–2.58 Å
Volume 64.5 Å³ per formula unit, formation energy -2.167 eV/atom

### NaReO2
Space group P-1 (No. 2), 16 atoms in the conventional cell
Cell: a = 5.570 Å, b = 5.801 Å, c = 7.316 Å, α = 70.94 °, β = 70.38 °, γ = 89.76 °
Na ×2 at 0.7884 0.0478 0.8705; neighbours 6 O at 2.19–3.05 Å
Na ×2 at 0.4170 0.1981 0.6539; neighbours 6 O at 2.29–2.84 Å
Re ×2 at 0.1982 0.4716 0.0571; neighbours 4 O at 1.99–2.04 Å, 2 Re at 2.27–2.60 Å
Re ×2 at 0.9615 0.7078 0.5939; neighbours 4 O at 1.98–2.02 Å, 1 Re at 2.27 Å
O ×2 at 0.0257 0.2555 0.9636; neighbours 2 Re at 1.99–2.01 Å, 3 Na at 2.19–2.68 Å
O ×2 at 0.2267 0.5087 0.4892; neighbours 2 Re at 1.98–2.00 Å, 3 Na at 2.29–3.05 Å
O ×2 at 0.4885 0.7078 0.0178; neighbours 2 Re at 2.01–2.04 Å, 3 Na at 2.22–2.84 Å
O ×2 at 0.7743 0.9979 0.5105; neighbours 2 Re at 2.01 Å, 3 Na at 2.37–2.77 Å
Volume 52.2 Å³ per formula unit, formation energy -1.403 eV/atom